# Polymorphs of MgCe2 (computed, ±1.9 kJ/mol)

1) Cmcm, 92.7 Å³ per formula unit, relative energy 0.0 kJ/mol; a = 3.761 Å, b = 17.487 Å, c = 5.636 Å
   Ce (0.500, 0.912, 0.250): 6 Mg at 3.34–3.40 Å, 8 Ce at 3.70–4.17 Å
   Ce (0.000, 0.730, 0.250): 2 Mg at 3.37 Å, 10 Ce at 3.46–3.76 Å
   Mg (0.500, 0.570, 0.250): 8 Ce at 3.34–3.40 Å
2) Amm2, 84.7 Å³ per formula unit, relative energy 7.3 kJ/mol; a = 5.809 Å, b = 3.374 Å, c = 17.296 Å
   Ce (0.500, 0.000, 0.004): 10 Ce at 3.25–3.50 Å, 2 Mg at 3.67 Å
   Ce (0.500, 0.500, 0.181): 12 Ce at 3.27–5.06 Å, 4 Mg at 3.43 Å
   Ce (0.500, 0.000, 0.343): 8 Ce at 3.25–4.51 Å, 6 Mg at 3.40–3.57 Å
   Ce (0.000, 0.500, 0.043): 4 Mg at 3.37–3.54 Å, 14 Ce at 3.37–5.06 Å
   Mg (0.000, 0.500, 0.374): 4 Mg at 3.12–3.37 Å, 8 Ce at 3.37–3.67 Å
   Mg (0.000, 0.000, 0.222): 4 Mg at 3.12–3.37 Å, 8 Ce at 3.43–3.57 Å
3) C2/m, 85.3 Å³ per formula unit, relative energy 4.6 kJ/mol; a = 11.482 Å, b = 3.483 Å, c = 9.090 Å, β = 110.1 °
   Ce (0.676, 0.000, 0.117): 12 Ce at 3.30–4.80 Å, 3 Mg at 3.40–4.03 Å
   Ce (0.982, 0.000, 0.239): 11 Ce at 3.30–4.80 Å, 5 Mg at 3.39–3.84 Å
   Mg (0.835, 0.500, 0.446): 4 Mg at 3.03–3.48 Å, 8 Ce at 3.39–4.03 Å
4) P6_3/mmc, 85.9 Å³ per formula unit, relative energy 12.3 kJ/mol; a = 3.330 Å, c = 17.894 Å
   Ce (0.667, 0.333, 0.413): 12 Ce at 3.33–4.94 Å, 3 Mg at 3.50 Å
   Mg (0.333, 0.667, 0.250): 6 Mg at 3.33 Å, 6 Ce at 3.50 Å
5) P-6m2, 85.1 Å³ per formula unit, relative energy 13.2 kJ/mol; a = 3.316 Å, c = 17.870 Å
   Ce (0.667, 0.333, 0.500): 18 Ce at 3.32–4.92 Å
   Ce (0.000, 0.000, 0.327): 12 Ce at 3.32–4.92 Å, 3 Mg at 3.49 Å
   Ce (0.000, 0.000, 0.000): 6 Ce at 3.32 Å, 6 Mg at 3.50 Å
   Mg (0.667, 0.333, 0.164): 6 Mg at 3.32 Å, 6 Ce at 3.49 Å
6) Cmcm, 87.9 Å³ per formula unit, relative energy 10.2 kJ/mol; a = 3.445 Å, b = 18.107 Å, c = 5.638 Å
   Ce (0.500, 0.560, 0.250): 6 Mg at 3.42–3.50 Å, 12 Ce at 3.45–4.96 Å
   Ce (0.000, 0.733, 0.250): 4 Mg at 3.35–3.62 Å, 10 Ce at 3.36–4.68 Å
   Mg (0.500, 0.892, 0.250): 10 Ce at 3.35–3.62 Å, 2 Mg at 3.45 Å

---

# Polymorphs of MgCe2S4 (±5 kJ/mol)

1) Pnma, 189.4 Å³ per formula unit, relative energy 17.7 kJ/mol
   Ce: 6 S at 2.82–2.90 Å
   Mg: 4 S at 2.39–2.47 Å
   S: 1 Mg at 2.39–2.47 Å, 3 Ce at 2.82–2.90 Å
2) Pca2_1, 164.1 Å³ per formula unit, relative energy 0.0 kJ/mol
   Ce: 6 to 7 S at 2.76–3.12 Å
   Mg: 6 S at 2.50–2.85 Å
   S: 1 to 2 Mg at 2.50–2.85 Å, 3 to 4 Ce at 2.76–3.12 Å
3) I-42d, 151.3 Å³ per formula unit, relative energy 13.3 kJ/mol
   Ce: 8 S at 2.78–3.14 Å
   Mg: 4 S at 2.62 Å
   S: 1 Mg at 2.62 Å, 4 Ce at 2.78–3.14 Å
4) Fd-3m, 187.8 Å³ per formula unit, relative energy 44.9 kJ/mol
   Ce: 6 S at 2.84 Å
   Mg: 4 S at 2.51 Å
   S: 1 Mg at 2.51 Å, 3 Ce at 2.84 Å
5) Pnma, 178.1 Å³ per formula unit, relative energy 61.9 kJ/mol
   Ce: 6 S at 2.74–2.96 Å
   Mg: 5 S at 2.52–2.65 Å
   S: 0 to 3 Mg at 2.52–2.65 Å, 2 to 4 Ce at 2.74–2.96 Å

---

# Polymorphs of MgCe2Se4 (±7 meV/atom)

1) I-42d, 170.9 Å³ per formula unit, relative energy 20 meV/atom
   Ce: 8 Se at 2.90–3.24 Å
   Mg: 4 Se at 2.73 Å
   Se: 1 Mg at 2.73 Å, 4 Ce at 2.90–3.24 Å

2) Pca2_1, 185.7 Å³ per formula unit, relative energy 0 meV/atom
   Ce: 6 to 7 Se at 2.87–3.23 Å
   Mg: 6 Se at 2.63–2.95 Å
   Se: 1 to 2 Mg at 2.63–2.95 Å, 3 to 4 Ce at 2.87–3.23 Å

3) Pnma, 214.0 Å³ per formula unit, relative energy 30 meV/atom
   Ce: 6 Se at 2.94–3.01 Å
   Mg: 4 Se at 2.51–2.59 Å
   Se: 1 Mg at 2.51–2.59 Å, 3 Ce at 2.94–3.01 Å

---

# Polymorphs of MgCe2Ti4O12 (±3 kcal/mol)

A) P-1, 243.3 Å³ per formula unit, energy above the lowest 11.2 kcal/mol
   Ce: 6 O at 2.34–2.49 Å
   Mg: 6 O at 2.02–2.12 Å
   Ti: 6 O at 1.88–2.06 Å
   O: 2 Ti at 1.88–2.06 Å, 0 to 2 Ce at 2.34–2.49 Å, 0 to 1 Mg at 2.02–2.12 Å
B) C2, 226.0 Å³ per formula unit, energy above the lowest 0.0 kcal/mol
   Ce: 8 O at 2.36–2.65 Å
   Mg: 6 O at 2.05–2.14 Å
   Ti: 6 O at 1.87–2.12 Å
   O: 2 Ti at 1.87–2.12 Å, 1 to 2 Ce at 2.36–2.65 Å, 0 to 1 Mg at 2.05–2.14 Å